## Crystal structures (calculated, ±0.03 eV per atom)

### V9O22
Space group P2_1 (No. 4), 62 atoms in the conventional cell
Cell: a = 5.482 Å, b = 9.577 Å, c = 13.925 Å, β = 91.34 °
V ×2 at 0.7090 0.9749 0.8907
V ×2 at 0.7409 0.6787 0.5368
V ×2 at 0.7999 0.9949 0.3968
V ×2 at 0.9820 0.2255 0.2438
V ×2 at 0.2402 0.8193 0.0334
V ×2 at 0.1786 0.0196 0.7492
V ×2 at 0.2829 0.5012 0.8960
V ×2 at 0.3022 0.5128 0.3909
V ×2 at 0.5037 0.2820 0.7467
O ×2 at 0.7556 0.1429 0.9954
O ×2 at 0.7783 0.3294 0.1875
O ×2 at 0.7408 0.8328 0.8269
O ×2 at 0.7512 0.6822 0.6554
O ×2 at 0.7789 0.1531 0.3331
O ×2 at 0.9971 0.0896 0.1697
O ×2 at 0.0167 0.5650 0.1622
O ×2 at 0.9848 0.9043 0.9971
O ×2 at 0.0033 0.0859 0.4976
O ×2 at 0.9792 0.9249 0.6724
O ×2 at 0.9978 0.4130 0.6585
O ×2 at 0.2530 0.8234 0.1533
O ×2 at 0.2392 0.1706 0.6929
O ×2 at 0.2753 0.3435 0.8379
O ×2 at 0.2531 0.3564 0.4976
O ×2 at 0.2826 0.6633 0.3314
O ×2 at 0.4869 0.4139 0.0040
O ×2 at 0.5112 0.5663 0.1709
O ×2 at 0.5063 0.0825 0.1556
O ×2 at 0.4879 0.4129 0.6699
O ×2 at 0.4754 0.5897 0.5025
O ×2 at 0.4728 0.9362 0.6615
Volume 365.4 Å³ per formula unit, formation energy -70.28 eV per formula unit

### V2O5
Space group P1 (No. 1), 105 atoms in the conventional cell
Cell: a = 10.618 Å, b = 11.667 Å, c = 12.566 Å, α = 84.63 °, β = 84.87 °, γ = 83.75 °
V: neighbours 4 to 6 O at 1.57–2.73 Å, 0 to 2 V at 2.81–2.85 Å
O: neighbours 1 to 4 V at 1.57–2.73 Å, 0 to 1 O at 1.44–1.49 Å
Volume 102.4 Å³ per formula unit, formation energy -15.08 eV per formula unit

### V5W3O20
Space group P-1 (No. 2), 56 atoms in the conventional cell
Cell: a = 7.411 Å, b = 7.913 Å, c = 12.594 Å, α = 89.35 °, β = 73.03 °, γ = 89.92 °
V ×2 at 0.6707 0.2002 0.1582
V ×2 at 0.1812 0.2069 0.1417
V ×2 at 0.6734 0.7068 0.1532
V ×2 at 0.8269 0.8041 0.3446
V ×2 at 0.8366 0.2960 0.3363
W ×2 at 0.1786 0.7132 0.1438
W ×2 at 0.3225 0.7900 0.3592
W ×2 at 0.3220 0.2917 0.3541
O ×2 at 0.6754 0.9978 0.1534
O ×2 at 0.1717 0.0010 0.1542
O ×2 at 0.6748 0.5043 0.1482
O ×2 at 0.1766 0.4957 0.1514
O ×2 at 0.3995 0.2473 0.1879
O ×2 at 0.4030 0.7577 0.1842
O ×2 at 0.9151 0.7558 0.1830
O ×2 at 0.9147 0.2542 0.1843
O ×2 at 0.5908 0.2532 0.3207
O ×2 at 0.0842 0.2530 0.3293
O ×2 at 0.5850 0.7486 0.3187
O ×2 at 0.0952 0.7518 0.3220
O ×2 at 0.3243 0.0098 0.3563
O ×2 at 0.3253 0.5112 0.3492
O ×2 at 0.8224 0.0056 0.3523
O ×2 at 0.8295 0.4967 0.3448
O ×2 at 0.2534 0.7492 0.5044
O ×2 at 0.2551 0.2583 0.5002
O ×2 at 0.2497 0.2414 0.0053
O ×2 at 0.7477 0.2498 0.0003
Volume 353.2 Å³ per formula unit, formation energy -65.12 eV per formula unit

### V5W3O20
Space group P1 (No. 1), 28 atoms in the conventional cell
Cell: a = 3.959 Å, b = 7.414 Å, c = 12.594 Å, α = 73.07 °, β = 89.37 °, γ = 89.92 °
V ×1 at 0.1038 0.8272 0.3450
V ×1 at 0.9037 0.1622 0.6642
V ×1 at 0.9097 0.6742 0.1524
V ×1 at 0.0830 0.8185 0.8584
V ×1 at 0.0953 0.3301 0.8415
W ×1 at 0.0805 0.3228 0.3597
W ×1 at 0.9160 0.6767 0.6465
W ×1 at 0.9244 0.1784 0.1440
O ×1 at 0.0062 0.4030 0.1844
O ×1 at 0.9960 0.6001 0.8125
O ×1 at 0.9870 0.0860 0.8151
O ×1 at 0.0081 0.9162 0.1823
O ×1 at 0.5080 0.8252 0.3502
O ×1 at 0.5037 0.1715 0.6537
O ×1 at 0.0104 0.2531 0.5056
O ×1 at 0.9943 0.7442 0.5012
O ×1 at 0.4845 0.1758 0.1514
O ×1 at 0.5047 0.6757 0.1496
O ×1 at 0.4888 0.8273 0.8463
O ×1 at 0.4997 0.3255 0.8477
O ×1 at 0.9920 0.2525 0.0002
O ×1 at 0.0081 0.7503 0.9955
O ×1 at 0.0025 0.0967 0.3215
O ×1 at 0.0021 0.5847 0.3180
O ×1 at 0.9921 0.9162 0.6708
O ×1 at 0.9972 0.4082 0.6785
O ×1 at 0.5203 0.3240 0.3548
O ×1 at 0.4775 0.6737 0.6492
Volume 353.6 Å³ per formula unit, formation energy -65.13 eV per formula unit

### VW2O8
Space group P2/c (No. 13), 22 atoms in the conventional cell
Cell: a = 4.827 Å, b = 5.754 Å, c = 10.152 Å, β = 116.70 °
V ×2 at 0.5000 0.3388 0.7500
W ×4 at 0.7261 0.1754 0.4816
O ×4 at 0.2947 0.3326 0.8611
O ×4 at 0.8115 0.8946 0.3903
O ×4 at 0.7613 0.5921 0.8768
O ×4 at 0.3256 0.8838 0.8862
Volume 126.0 Å³ per formula unit, formation energy -24.19 eV per formula unit

### V2WO6
Space group Pmn2_1 (No. 31), 18 atoms in the conventional cell
Cell: a = 8.899 Å, b = 4.617 Å, c = 4.613 Å
V ×4 at 0.6653 0.2482 0.5034
W ×2 at 0.5000 0.7484 0.0085
O ×2 at 0.5000 0.4477 0.7001
O ×2 at 0.0000 0.9624 0.7930
O ×4 at 0.1604 0.0597 0.3014
O ×4 at 0.1579 0.4549 0.6944
Volume 94.7 Å³ per formula unit, formation energy -21.95 eV per formula unit